# Crystal structures (calculated, ±1.2 kcal/mol per atom)

YFe10Mo2N
Space group Immm (No. 71), 28 atoms in the conventional cell
Cell: a = 4.780 Å, b = 8.625 Å, c = 8.676 Å
Y ×2 at 0.0000 0.0000 0.0000; neighbours 2 N at 2.39 Å, 18 Fe at 3.06–3.28 Å, 2 Mo at 3.11 Å
Fe ×4 at 0.0000 0.5000 0.2794; neighbours 1 N at 1.91 Å, 8 Fe at 2.48–2.71 Å, 2 Mo at 2.71 Å, 2 Y at 3.06 Å
Fe ×4 at 0.5000 0.7779 0.0000; neighbours 1 N at 1.92 Å, 8 Fe at 2.49–2.71 Å, 2 Mo at 2.67 Å, 2 Y at 3.06 Å
Fe ×8 at 0.2500 0.7500 0.2500; neighbours 8 Fe at 2.39–2.64 Å, 2 Mo at 2.65 Å, 2 Y at 3.28 Å
Fe ×4 at 0.5000 0.5000 0.8597; neighbours 9 Fe at 2.43–2.69 Å, 4 Mo at 2.94 Å, 1 Y at 3.12 Å
Mo ×4 at 0.0000 0.3608 0.0000; neighbours 1 Mo at 2.40 Å, 12 Fe at 2.65–2.94 Å, 1 Y at 3.11 Å
N ×2 at 0.5000 0.0000 0.0000; neighbours 4 Fe at 1.91 Å, 2 Y at 2.39 Å
Volume 178.9 Å³ per formula unit, formation energy −29 kcal/mol

Rb2MoO8
Space group P2_1/c (No. 14), 44 atoms in the conventional cell
Cell: a = 6.829 Å, b = 8.530 Å, c = 13.119 Å, β = 116.39 °
Rb ×4 at 0.4900 0.9756 0.7319; neighbours 12 O at 2.80–3.74 Å
Rb ×4 at 0.1585 0.8110 0.9097; neighbours 13 O at 2.84–3.66 Å
Mo ×4 at 0.1822 0.2784 0.9143; neighbours 8 O at 1.95–1.96 Å
O ×4 at 0.1358 0.4427 0.8025; neighbours 1 O at 1.47 Å, 1 Mo at 1.95 Å, 3 Rb at 2.80–3.42 Å
O ×4 at 0.8677 0.2320 0.8411; neighbours 1 O at 1.48 Å, 1 Mo at 1.96 Å, 4 Rb at 3.02–3.37 Å
O ×4 at 0.2944 0.4906 0.9178; neighbours 1 O at 1.47 Å, 1 Mo at 1.96 Å, 3 Rb at 2.87–3.74 Å
O ×4 at 0.3600 0.2371 0.5794; neighbours 1 O at 1.48 Å, 1 Mo at 1.96 Å, 4 Rb at 2.86–3.66 Å
O ×4 at 0.2235 0.3784 0.5318; neighbours 1 O at 1.48 Å, 1 Mo at 1.96 Å, 3 Rb at 2.95–3.08 Å
O ×4 at 0.4261 0.1983 0.8889; neighbours 1 O at 1.48 Å, 1 Mo at 1.96 Å, 3 Rb at 2.89–3.04 Å
O ×4 at 0.9270 0.3578 0.9277; neighbours 1 O at 1.48 Å, 1 Mo at 1.95 Å, 2 Rb at 2.84–2.86 Å
O ×4 at 0.2156 0.1213 0.8151; neighbours 1 O at 1.48 Å, 1 Mo at 1.95 Å, 3 Rb at 2.84–3.34 Å
Volume 171.2 Å³ per formula unit, formation energy −300 kcal/mol

EuB2H8
Space group Pbcn (No. 60), 44 atoms in the conventional cell
Cell: a = 6.844 Å, b = 7.968 Å, c = 7.198 Å
Eu ×4 at 0.0000 0.3490 0.7500; neighbours 18 H at 2.56–3.18 Å, 6 B at 2.84–2.98 Å
B ×8 at 0.2507 0.0962 0.9411; neighbours 4 H at 1.21 Å, 3 Eu at 2.84–2.98 Å
H ×8 at 0.3922 0.1664 0.8723; neighbours 1 B at 1.22 Å, 3 Eu at 2.78–3.18 Å
H ×8 at 0.1754 0.1878 0.0559; neighbours 1 B at 1.22 Å, 2 Eu at 2.64–2.82 Å
H ×8 at 0.1349 0.0556 0.8220; neighbours 1 B at 1.21 Å, 2 Eu at 2.57–3.04 Å
H ×8 at 0.3025 0.9687 0.0208; neighbours 1 B at 1.22 Å, 2 Eu at 2.56–2.58 Å
Volume 98.1 Å³ per formula unit, formation energy −100 kcal/mol

Ba12Co11O33
Space group C2/c (No. 15), 224 atoms in the conventional cell
Cell: a = 11.456 Å, b = 19.765 Å, c = 14.540 Å, β = 113.09 °
Ba ×8 at 0.1496 0.2900 0.0784; neighbours 10 O at 2.59–3.60 Å
Ba ×8 at 0.8207 0.7883 0.4096; neighbours 11 O at 2.64–3.52 Å
Ba ×4 at 0.0000 0.2099 0.2500; neighbours 12 O at 2.72–3.41 Å
Ba ×4 at 0.0000 0.6984 0.2500; neighbours 10 O at 2.58–3.33 Å
Ba ×8 at 0.5862 0.5477 0.4146; neighbours 10 O at 2.61–3.50 Å
Ba ×8 at 0.2335 0.4634 0.2535; neighbours 10 O at 2.59–3.32 Å
Ba ×8 at 0.9138 0.5406 0.0750; neighbours 12 O at 2.70–3.63 Å
Co ×4 at 0.0000 0.8771 0.2500; neighbours 6 O at 1.88–1.95 Å, 2 Co at 2.57 Å
Co ×8 at 0.9019 0.8753 0.0578; neighbours 6 O at 1.85–1.94 Å, 2 Co at 2.51–2.57 Å
Co ×8 at 0.6895 0.6258 0.1297; neighbours 6 O at 1.86–1.92 Å, 2 Co at 2.42–2.51 Å
Co ×8 at 0.7804 0.6252 0.3109; neighbours 6 O at 1.87–1.91 Å, 2 Co at 2.36–2.42 Å
Co ×8 at 0.8673 0.6248 0.4874; neighbours 6 O at 1.87–1.89 Å, 2 Co at 2.34–2.36 Å
Co ×8 at 0.0444 0.3751 0.3373; neighbours 6 O at 1.88 Å, 2 Co at 2.34 Å
O ×8 at 0.6542 0.5542 0.0381; neighbours 2 Co at 1.88–1.89 Å, 4 Ba at 2.61–3.32 Å
O ×8 at 0.8248 0.5502 0.4005; neighbours 2 Co at 1.88–1.91 Å, 4 Ba at 2.69–2.94 Å
O ×4 at 0.0000 0.4499 0.2500; neighbours 2 Co at 1.89 Å, 4 Ba at 2.67–2.95 Å
O ×8 at 0.7475 0.6669 0.0406; neighbours 2 Co at 1.86–1.94 Å, 4 Ba at 2.59–3.33 Å
O ×8 at 0.0632 0.6615 0.0985; neighbours 2 Co at 1.87–1.90 Å, 4 Ba at 2.68–2.93 Å
O ×8 at 0.1113 0.3374 0.2491; neighbours 2 Co at 1.89 Å, 4 Ba at 2.78–2.85 Å
O ×8 at 0.7131 0.6623 0.3993; neighbours 2 Co at 1.88 Å, 4 Ba at 2.72–3.11 Å
O ×8 at 0.0313 0.1565 0.0378; neighbours 2 Co at 1.88–1.94 Å, 4 Ba at 2.64–3.41 Å
O ×8 at 0.9869 0.8088 0.1514; neighbours 2 Co at 1.87–1.93 Å, 3 Ba at 2.58–3.60 Å
O ×8 at 0.7339 0.6992 0.2233; neighbours 2 Co at 1.87–1.92 Å, 4 Ba at 2.64–3.05 Å
O ×8 at 0.0886 0.3004 0.4247; neighbours 2 Co at 1.88 Å, 4 Ba at 2.72–2.94 Å
O ×8 at 0.3292 0.3901 0.1497; neighbours 2 Co at 1.85–1.95 Å, 4 Ba at 2.62–3.63 Å
O ×8 at 0.0321 0.0729 0.6528; neighbours 2 Co at 1.88 Å, 3 Ba at 2.59–3.52 Å
O ×8 at 0.6276 0.5880 0.2230; neighbours 2 Co at 1.87–1.91 Å, 4 Ba at 2.61–3.11 Å
O ×8 at 0.2004 0.4123 0.4238; neighbours 2 Co at 1.89 Å, 4 Ba at 2.76–2.86 Å
O ×8 at 0.0220 0.4132 0.0751; neighbours 2 Co at 1.88 Å, 4 Ba at 2.72–2.94 Å
O ×8 at 0.8455 0.5899 0.2202; neighbours 2 Co at 1.89 Å, 4 Ba at 2.70–3.31 Å
Volume 757.1 Å³ per formula unit, formation energy −2679 kcal/mol

Ba2P2O7
Space group Amm2 (No. 38), 66 atoms in the conventional cell
Cell: a = 7.145 Å, b = 16.013 Å, c = 9.305 Å
Ba ×4 at 0.0000 0.3068 0.6877; neighbours 10 O at 2.83–3.05 Å
Ba ×2 at 0.0000 0.0000 0.6135; neighbours 11 O at 2.84–3.30 Å
Ba ×4 at 0.5000 0.3528 0.3615; neighbours 9 O at 2.68–3.00 Å
Ba ×2 at 0.5000 0.0000 0.2878; neighbours 10 O at 2.76–3.21 Å
P ×8 at 0.7221 0.1680 0.4912; neighbours 4 O at 1.51–1.62 Å
P ×4 at 0.7813 0.0000 0.9950; neighbours 4 O at 1.51–1.58 Å
O ×8 at 0.7967 0.2487 0.4301; neighbours 1 P at 1.51 Å, 3 Ba at 2.77–2.95 Å
O ×8 at 0.7535 0.1610 0.6513; neighbours 1 P at 1.51 Å, 3 Ba at 2.68–3.14 Å
O ×8 at 0.7860 0.0912 0.4105; neighbours 1 P at 1.51 Å, 3 Ba at 2.76–3.05 Å
O ×8 at 0.7312 0.5784 0.5783; neighbours 1 P at 1.52 Å, 3 Ba at 2.83–2.85 Å
O ×4 at 0.7041 0.0000 0.8434; neighbours 1 P at 1.51 Å, 3 Ba at 2.78–3.01 Å
O ×4 at 0.5000 0.8257 0.4580; neighbours 2 P at 1.62 Å, 2 Ba at 3.00–3.21 Å
O ×2 at 0.0000 0.0000 0.9677; neighbours 2 P at 1.58 Å, 1 Ba at 3.30 Å
Volume 177.4 Å³ per formula unit, formation energy −788 kcal/mol

K2O
Space group C2/c (No. 15), 12 atoms in the conventional cell
Cell: a = 7.192 Å, b = 7.195 Å, c = 7.623 Å, β = 117.68 °
K ×8 at 0.8026 0.8773 0.8577; neighbours 3 O at 2.64 Å
O ×4 at 0.5000 0.6270 0.7500; neighbours 6 K at 2.64 Å
Volume 87.3 Å³ per formula unit, formation energy −77 kcal/mol

Hf2CS
Space group P6_3/mmc (No. 194), 8 atoms in the conventional cell
Cell: a = 3.367 Å, c = 11.967 Å
Hf ×4 at 0.3333 0.6667 0.3997; neighbours 3 C at 2.28 Å, 3 S at 2.64 Å
C ×2 at 0.0000 0.0000 0.5000; neighbours 6 Hf at 2.28 Å
S ×2 at 0.6667 0.3333 0.2500; neighbours 6 Hf at 2.64 Å
Volume 58.8 Å³ per formula unit, formation energy −141 kcal/mol

VSbO4
Space group C2/m (No. 12), 12 atoms in the conventional cell
Cell: a = 6.414 Å, b = 6.568 Å, c = 3.092 Å, β = 91.01 °
V ×2 at 0.0000 0.0000 0.0000; neighbours 6 O at 1.97–2.04 Å
Sb ×2 at 0.5000 0.0000 0.5000; neighbours 6 O at 1.94–2.01 Å
O ×4 at 0.1982 0.0000 0.4929; neighbours 1 Sb at 1.94 Å, 2 V at 1.97–2.04 Å
O ×4 at 0.5000 0.8054 0.0000; neighbours 1 V at 2.01 Å, 2 Sb at 2.01 Å
Volume 65.1 Å³ per formula unit, formation energy −288 kcal/mol